Crystal structure (calculated, ±1.2 kcal/mol per atom)

### LiGaGe
Space group P6_3mc (No. 186), 6 atoms in the conventional cell
Cell: a = 4.168 Å, c = 6.779 Å
Li ×2; neighbours 3 Ge at 2.71 Å, 3 Ga at 2.77 Å
Ga ×2; neighbours 4 Ge at 2.53–2.61 Å, 3 Li at 2.77 Å
Ge ×2; neighbours 4 Ga at 2.53–2.61 Å, 3 Li at 2.71 Å
Volume 51.0 Å³ per formula unit, formation energy -21 kcal/mol